## Crystal structures (calculated, machine-learned potential, ±6 kJ/mol per atom)

SrCeN2
Space group Cm (No. 8), 8 atoms in the conventional cell
Cell: a = 5.111 Å, b = 5.038 Å, c = 5.457 Å, β = 90.35 °
Sr ×2 at 0.0064 0.0000 0.0217; neighbours 6 N at 2.58–2.82 Å
Ce ×2 at 0.5163 0.0000 0.5508; neighbours 6 N at 2.03–3.43 Å
N ×2 at 0.9736 0.0000 0.5050; neighbours 4 Ce at 2.35–2.78 Å, 2 Sr at 2.64–2.82 Å
N ×2 at 0.5041 0.0000 0.9226; neighbours 2 Ce at 2.03–3.43 Å, 4 Sr at 2.58–2.62 Å
Volume 70.2 Å³ per formula unit, formation energy -451 kJ/mol

---

Ce3Ta2N6
Space group I4/mmm (No. 139), 22 atoms in the conventional cell
Cell: a = 4.033 Å, c = 19.745 Å
Ce ×2 at 0.0000 0.0000 0.0000; neighbours 8 N at 2.62 Å
Ce ×4 at 0.0000 0.0000 0.1804; neighbours 9 N at 2.39–2.87 Å
Ta ×4 at 0.5000 0.5000 0.0999; neighbours 5 N at 1.95–2.04 Å
N ×8 at 0.5000 0.0000 0.0844; neighbours 2 Ta at 2.04 Å, 4 Ce at 2.62–2.77 Å
N ×4 at 0.5000 0.5000 0.1987; neighbours 1 Ta at 1.95 Å, 5 Ce at 2.39–2.87 Å
Volume 160.5 Å³ per formula unit, formation energy -1601 kJ/mol

---

CeU4N5
Space group R-3m (No. 166), 30 atoms in the conventional cell
Cell: a = 3.460 Å, c = 42.502 Å
Ce ×3 at 0.3333 0.6667 0.6667; neighbours 6 N at 2.55 Å
U ×6 at 0.6667 0.3333 0.9320; neighbours 6 N at 2.39–2.43 Å
U ×6 at 0.3333 0.6667 0.8662; neighbours 6 N at 2.44 Å
N ×6 at 0.0000 0.0000 0.7038; neighbours 3 U at 2.39 Å, 3 Ce at 2.55 Å
N ×3 at 0.6667 0.3333 0.8333; neighbours 6 U at 2.44 Å
N ×6 at 0.3333 0.6667 0.7674; neighbours 6 U at 2.43 Å
Volume 146.9 Å³ per formula unit, formation energy -1507 kJ/mol

---

Na3Ce
Space group Fm-3m (No. 225), 16 atoms in the conventional cell
Cell: a = 8.272 Å
Na ×8 at 0.2500 0.7500 0.2500; neighbours 10 Na at 3.58–4.14 Å, 4 Ce at 3.58 Å
Na ×4 at 0.0000 0.0000 0.0000; neighbours 8 Na at 3.58 Å, 6 Ce at 4.14 Å
Ce ×4 at 0.0000 0.5000 0.0000; neighbours 14 Na at 3.58–4.14 Å
Volume 141.5 Å³ per formula unit, formation energy 139 kJ/mol


## Crystal structures (±0.7 kcal/mol per atom)

### NaCeZrNbO6
Space group F-43m (No. 216), 40 atoms in the conventional cell
Cell: a = 8.071 Å
Na ×4 at 0.7500 0.2500 0.7500
Ce ×4 at 0.2500 0.2500 0.7500
Zr ×4 at 0.5000 0.0000 0.0000
Nb ×4 at 0.0000 0.0000 0.0000
O ×24 at 0.2457 0.5000 0.5000
Volume 131.4 Å³ per formula unit, formation energy −712 kcal/mol

---

### Na2CeO3
Space group C2/c (No. 15), 144 atoms in the conventional cell
Cell: a = 11.072 Å, b = 10.254 Å, c = 18.072 Å, β = 99.76 °
Na ×8 at 0.2508 0.4273 0.8327
Na ×8 at 0.2581 0.4242 0.4975
Na ×4 at 0.0000 0.5863 0.7500
Na ×8 at 0.2509 0.4142 0.1649
Na ×8 at 0.7512 0.7395 0.6659
Na ×8 at 0.0013 0.0829 0.9179
Na ×4 at 0.7500 0.7500 0.0000
Ce ×8 at 0.9987 0.5840 0.4137
Ce ×8 at 0.9983 0.7625 0.9194
Ce ×4 at 0.0000 0.7501 0.2500
Ce ×4 at 0.0000 0.0859 0.2500
O ×8 at 0.3839 0.4012 0.9555
O ×8 at 0.3892 0.4055 0.6324
O ×8 at 0.8939 0.5841 0.9616
O ×8 at 0.3882 0.4155 0.2819
O ×8 at 0.8939 0.5829 0.6173
O ×8 at 0.8908 0.5965 0.2995
O ×8 at 0.8927 0.7646 0.7996
O ×8 at 0.8922 0.7359 0.4626
O ×8 at 0.8919 0.7333 0.1332
Volume 84.2 Å³ per formula unit, formation energy −378 kcal/mol

---

### NaCeO2
Space group I4_1/amd (No. 141), 16 atoms in the conventional cell, origin choice 2
Cell: a = 4.759 Å, c = 11.010 Å
Na ×4 at 0.5000 0.7500 0.3750
Ce ×4 at 0.0000 0.2500 0.3750
O ×8 at 0.5000 0.2500 0.3444
Volume 62.3 Å³ per formula unit, formation energy −274 kcal/mol

---

### Na2CeO3
Space group C2/c (No. 15), 48 atoms in the conventional cell
Cell: a = 5.967 Å, b = 10.358 Å, c = 11.111 Å, β = 100.49 °
Na ×8 at 0.7643 0.0784 0.0003
Na ×4 at 0.7500 0.7500 0.0000
Na ×4 at 0.0000 0.0847 0.7500
Ce ×4 at 0.0000 0.7503 0.7500
Ce ×4 at 0.5000 0.9178 0.7500
O ×8 at 0.8567 0.9027 0.8612
O ×8 at 0.3544 0.7666 0.8582
O ×8 at 0.4002 0.0840 0.8584
Volume 84.4 Å³ per formula unit, formation energy −380 kcal/mol

---

### NaCeP2O7
Space group Pnma (No. 62), 44 atoms in the conventional cell
Cell: a = 8.548 Å, b = 5.261 Å, c = 12.646 Å
Na ×4 at 0.6185 0.2500 0.9219
Ce ×4 at 0.8153 0.7500 0.7355
P ×4 at 0.0132 0.2500 0.8174
P ×4 at 0.7364 0.7500 0.0331
O ×4 at 0.7359 0.7500 0.9144
O ×8 at 0.1615 0.5130 0.4212
O ×4 at 0.8379 0.2500 0.8216
O ×4 at 0.5812 0.2500 0.5652
O ×8 at 0.9304 0.5066 0.2357
Volume 142.2 Å³ per formula unit, formation energy −761 kcal/mol

---

### Na3CeP2O8
Space group Pca2_1 (No. 29), 112 atoms in the conventional cell
Cell: a = 13.904 Å, b = 5.308 Å, c = 18.589 Å
Na ×4 at 0.4511 0.4959 0.5743
Na ×4 at 0.1156 0.9983 0.9734
Na ×4 at 0.2192 0.5100 0.9169
Na ×4 at 0.9692 0.9625 0.8116
Na ×4 at 0.2991 0.9866 0.6534
Na ×4 at 0.1338 0.4953 0.2523
Ce ×4 at 0.3832 0.4387 0.2263
Ce ×4 at 0.8660 0.9548 0.0002
P ×4 at 0.4789 0.5276 0.9053
P ×4 at 0.2291 0.9637 0.8211
P ×4 at 0.2686 0.5112 0.0774
P ×4 at 0.4811 0.9769 0.1492
O ×4 at 0.7483 0.0240 0.4021
O ×4 at 0.3685 0.0942 0.3085
O ×4 at 0.3785 0.4773 0.0778
O ×4 at 0.2670 0.5061 0.6556
O ×4 at 0.4989 0.5107 0.3248
O ×4 at 0.4846 0.0262 0.5705
O ×4 at 0.8820 0.6032 0.9208
O ×4 at 0.9714 0.1988 0.6887
O ×4 at 0.7393 0.2402 0.0419
O ×4 at 0.5304 0.1870 0.4213
O ×4 at 0.7216 0.3190 0.8007
O ×4 at 0.0573 0.5889 0.9523
O ×4 at 0.2227 0.2916 0.0357
O ×4 at 0.9908 0.7307 0.6863
O ×4 at 0.8712 0.9852 0.1496
O ×4 at 0.6939 0.9096 0.2751
Volume 171.5 Å³ per formula unit, formation energy −933 kcal/mol

---

### NaCeS2O9
Space group P3_121 (No. 152), 39 atoms in the conventional cell
Cell: a = 6.880 Å, c = 12.813 Å
Na ×3 at 0.4776 0.0000 0.3333
Ce ×3 at 0.5667 0.5667 0.5000
S ×6 at 0.0170 0.4675 0.4082
O ×6 at 0.1761 0.4287 0.4675
O ×6 at 0.8877 0.5182 0.4842
O ×6 at 0.1357 0.6522 0.3323
O ×6 at 0.8668 0.2721 0.3440
O ×3 at 0.8703 0.8703 0.5000
Volume 175.1 Å³ per formula unit, formation energy −607 kcal/mol

---

### Na4Ce2Si12O33
Space group Pm (No. 6), 51 atoms in the conventional cell
Cell: a = 7.018 Å, b = 15.128 Å, c = 7.414 Å, β = 90.13 °
Na ×2 at 0.9683 0.2666 0.5044
Na ×1 at 0.1238 0.0000 0.2177
Na ×1 at 0.1117 0.0000 0.8042
Ce ×2 at 0.0020 0.2464 0.0007
Si ×2 at 0.2550 0.3995 0.2932
Si ×2 at 0.2557 0.6005 0.7099
Si ×2 at 0.7106 0.1004 0.2968
Si ×2 at 0.7084 0.8994 0.7098
Si ×2 at 0.5146 0.3373 0.0022
Si ×2 at 0.4030 0.1403 0.0020
O ×1 at 0.1796 0.5000 0.2784
O ×1 at 0.1800 0.5000 0.7247
O ×2 at 0.8758 0.1676 0.2434
O ×2 at 0.8727 0.8327 0.7656
O ×2 at 0.0964 0.3305 0.2251
O ×2 at 0.0968 0.6695 0.7772
O ×2 at 0.4516 0.3900 0.1811
O ×2 at 0.4523 0.6099 0.8229
O ×2 at 0.5182 0.1078 0.1785
O ×2 at 0.5132 0.8939 0.8245
O ×1 at 0.7947 0.0000 0.2737
O ×1 at 0.7934 0.0000 0.7316
O ×2 at 0.7325 0.3103 0.0033
O ×2 at 0.3815 0.2471 0.0011
O ×2 at 0.1871 0.1083 0.0048
O ×2 at 0.3031 0.3768 0.5017
O ×2 at 0.6429 0.1138 0.5027
O ×2 at 0.1325 0.1272 0.4329
O ×1 at 0.8301 0.5000 0.0025
Volume 787.2 Å³ per formula unit, formation energy −3255 kcal/mol